## Relaxed crystal structures (computed, ±0.05 eV per atom)

BaSrCoWO6
Space group F-43m (No. 216), 40 atoms in the conventional cell
Cell: a = 7.988 Å
Ba ×4 at 0.0000 0.5000 0.0000
Sr ×4 at 0.0000 0.5000 0.5000
Co ×4 at 0.7500 0.2500 0.2500
W ×4 at 0.7500 0.7500 0.2500
O ×24 at 0.4897 0.2500 0.2500
Volume 127.4 Å³ per formula unit, formation energy -26.51 eV per formula unit
Same arrangement of atoms: KCaLaFeO6, SrCaCuBiO6, KPrDySbO6, SrCaEuWO6

CaB3O8
Space group P2_1/c (No. 14), 48 atoms in the conventional cell
Cell: a = 6.397 Å, b = 9.949 Å, c = 8.495 Å, β = 115.68 °
Ca ×4 at 0.6883 0.1717 0.1069
B ×4 at 0.2613 0.3164 0.8356
B ×4 at 0.1141 0.3223 0.5169
B ×4 at 0.3511 0.5039 0.7062
O ×4 at 0.2774 0.2341 0.4892
O ×4 at 0.0871 0.2839 0.6759
O ×4 at 0.8636 0.2969 0.3866
O ×4 at 0.4300 0.4026 0.8407
O ×4 at 0.1973 0.4588 0.5302
O ×4 at 0.2351 0.6107 0.7612
O ×4 at 0.5320 0.5471 0.6592
O ×4 at 0.0367 0.5014 0.0782
Volume 121.8 Å³ per formula unit, formation energy -25.49 eV per formula unit

TbCu5Sn
Space group Pnma (No. 62), 28 atoms in the conventional cell
Cell: a = 8.184 Å, b = 4.967 Å, c = 10.496 Å
Tb ×4 at 0.2524 0.7500 0.5606
Cu ×4 at 0.3180 0.7500 0.2431
Cu ×8 at 0.0706 0.4987 0.3113
Cu ×4 at 0.4168 0.7500 0.0167
Cu ×4 at 0.0598 0.7500 0.1004
Sn ×4 at 0.1377 0.7500 0.8592
Volume 106.7 Å³ per formula unit, formation energy -2.13 eV per formula unit

Rb3Se2O8
Space group C2/m (No. 12), 26 atoms in the conventional cell
Cell: a = 10.317 Å, b = 6.006 Å, c = 7.856 Å, β = 111.56 °
Rb ×2 at 0.0000 0.0000 0.0000
Rb ×4 at 0.3039 0.5000 0.3921
Se ×4 at 0.0657 0.5000 0.7727
O ×8 at 0.0235 0.2757 0.3095
O ×4 at 0.7847 0.5000 0.2523
O ×4 at 0.1063 0.5000 0.0041
Volume 226.4 Å³ per formula unit, formation energy -17.78 eV per formula unit

GaFeO3
Space group Pna2_1 (No. 33), 40 atoms in the conventional cell
Cell: a = 5.071 Å, b = 8.679 Å, c = 9.344 Å
Ga ×4 at 0.3251 0.3474 0.5001
Ga ×4 at 0.6832 0.3387 0.8079
Fe ×4 at 0.8286 0.4700 0.2977
Fe ×4 at 0.6845 0.6533 0.5843
O ×4 at 0.0144 0.6687 0.9401
O ×4 at 0.6552 0.6620 0.1982
O ×4 at 0.0194 0.3234 0.9249
O ×4 at 0.9860 0.0122 0.9323
O ×4 at 0.6590 0.3315 0.1729
O ×4 at 0.3413 0.0001 0.7013
Volume 51.4 Å³ per formula unit, formation energy -9.94 eV per formula unit

Mn3O4F2
Space group P-1 (No. 2), 18 atoms in the conventional cell
Cell: a = 4.523 Å, b = 5.426 Å, c = 7.495 Å, α = 85.40 °, β = 88.95 °, γ = 88.95 °
Mn ×2 at 0.4623 0.6611 0.8432
Mn ×1 at 0.5000 0.0000 0.5000
Mn ×2 at 0.9797 0.8339 0.1627
Mn ×1 at 0.0000 0.5000 0.5000
O ×2 at 0.8100 0.7966 0.3934
O ×2 at 0.8036 0.1353 0.0582
O ×2 at 0.6922 0.6192 0.0569
O ×2 at 0.6978 0.2972 0.3878
F ×2 at 0.7744 0.4570 0.7433
F ×2 at 0.6957 0.9442 0.7500
Volume 91.6 Å³ per formula unit, formation energy -19.18 eV per formula unit